## Crystal structures of LiNb2P2O10 (calculated, from a machine-learned potential, ±10 kJ/mol)

a) Cm, 173.0 Å³ per formula unit, energy above the lowest 0.0 kJ/mol; a = 9.439 Å, b = 9.078 Å, c = 4.042 Å, β = 92.5 °
   Li: 5 O at 1.99–2.18 Å
   Nb: 6 O at 1.77–2.28 Å
   P: 4 O at 1.49–1.56 Å
   O: 0 to 1 P at 1.49–1.56 Å, 1 to 2 Nb at 1.77–2.28 Å, 0 to 1 Li at 1.99–2.18 Å
b) Pm, 181.2 Å³ per formula unit, energy above the lowest 57.0 kJ/mol; a = 4.334 Å, b = 6.430 Å, c = 6.524 Å, β = 94.8 °
   Li: 4 O at 1.79–2.03 Å
   Nb: 6 O at 1.73–2.61 Å
   P: 4 O at 1.48–1.56 Å
   O: 0 to 1 P at 1.48–1.56 Å, 1 to 2 Nb at 1.73–2.61 Å, 0 to 1 Li at 1.79–2.03 Å
c) Pmm2, 197.1 Å³ per formula unit, energy above the lowest 65.0 kJ/mol; a = 6.374 Å, b = 6.453 Å, c = 4.791 Å
   Li: 4 O at 1.87–1.88 Å
   Nb: 5 O at 1.71–2.07 Å
   P: 4 O at 1.50–1.56 Å
   O: 0 to 1 P at 1.50–1.56 Å, 1 Nb at 1.71–2.07 Å, 0 to 1 Li at 1.87–1.88 Å


## Crystal structures of LiNb2Te4Cl10O (±3 kcal/mol)

1) P1, 475.6 Å³ per formula unit, energy above the lowest 0.0 kcal/mol
   Li: 4 Cl at 2.32–2.39 Å
   Nb: 1 O at 1.80–1.98 Å, 5 Cl at 2.31–2.56 Å
   Te: 2 Te at 2.67–2.69 Å
   Cl: 1 Nb at 2.31–2.56 Å, 0 to 1 Li at 2.32–2.39 Å
   O: 2 Nb at 1.80–1.98 Å
2) P1, 474.4 Å³ per formula unit, energy above the lowest 4.2 kcal/mol
   Li: 3 Cl at 2.30–2.33 Å, 2 Te at 3.14–3.17 Å
   Nb: 1 O at 1.81–1.98 Å, 5 Cl at 2.29–2.58 Å
   Te: 2 Te at 2.72–2.75 Å, 0 to 1 Li at 3.14–3.17 Å
   Cl: 0 to 1 Li at 2.30–2.33 Å, 1 Nb at 2.29–2.58 Å
   O: 2 Nb at 1.81–1.98 Å
3) P1, 487.4 Å³ per formula unit, energy above the lowest 6.4 kcal/mol
   Li: 4 Cl at 2.29–2.41 Å
   Nb: 1 O at 1.76–2.11 Å, 5 Cl at 2.31–2.61 Å
   Te: 2 Te at 2.72 Å
   Cl: 1 Nb at 2.31–2.61 Å, 0 to 1 Li at 2.29–2.41 Å
   O: 2 Nb at 1.76–2.11 Å
4) P1, 470.9 Å³ per formula unit, energy above the lowest 3.6 kcal/mol
   Li: 4 Cl at 2.27–2.42 Å
   Nb: 1 O at 1.82–1.97 Å, 5 Cl at 2.30–2.55 Å
   Te: 2 Te at 2.72 Å
   Cl: 1 Nb at 2.30–2.55 Å, 0 to 1 Li at 2.27–2.42 Å
   O: 2 Nb at 1.82–1.97 Å
5) P1, 475.1 Å³ per formula unit, energy above the lowest 1.4 kcal/mol
   Li: 4 Cl at 2.33–2.59 Å
   Nb: 1 O at 1.80–2.02 Å, 5 Cl at 2.31–2.55 Å
   Te: 2 Te at 2.68 Å
   Cl: 1 Nb at 2.31–2.55 Å, 0 to 1 Li at 2.33–2.59 Å
   O: 2 Nb at 1.80–2.02 Å
6) P1, 476.0 Å³ per formula unit, energy above the lowest 11.2 kcal/mol
   Li: 3 Cl at 2.34–2.60 Å, 2 Te at 3.00 Å
   Nb: 1 O at 1.84–1.92 Å, 5 Cl at 2.30–2.50 Å
   Te: 2 Te at 2.70–2.74 Å, 0 to 1 Li at 3.00 Å
   Cl: 1 Nb at 2.30–2.50 Å, 0 to 1 Li at 2.34–2.60 Å
   O: 2 Nb at 1.84–1.92 Å


## Crystal structures of LiNbAs2 (±7 meV/atom)

a) Cm, 68.9 Å³ per formula unit, relative energy 0 meV/atom
   Li: 6 to 7 As at 2.53–3.08 Å, 2 to 4 Li at 2.91–3.09 Å, 0 to 3 Nb at 3.20–3.64 Å
   Nb: 6 As at 2.56–2.66 Å, 0 to 3 Li at 3.20–3.64 Å, 5 to 8 Nb at 3.39–3.50 Å
   As: 0 to 7 Li at 2.53–3.08 Å, 0 to 6 Nb at 2.56–2.66 Å, 0 to 2 As at 2.48–2.51 Å
b) P-4m2, 98.3 Å³ per formula unit, relative energy 479 meV/atom
   Li: 4 As at 2.60 Å
   Nb: 4 As at 2.47 Å, 4 Nb at 3.89 Å
   As: 2 Nb at 2.47 Å, 2 Li at 2.60 Å


## Crystal structures of LiNbVO4 (±1.1 kcal/mol)

1) P1, 76.4 Å³ per formula unit, energy above the lowest 0.4 kcal/mol
   Li: 4 O at 1.89–2.03 Å
   Nb: 6 O at 1.94–2.21 Å, 0 to 1 Nb at 2.65 Å, 0 to 1 V at 2.89 Å
   V: 6 O at 2.01–2.09 Å, 0 to 1 Nb at 2.89 Å
   O: 1 to 2 Nb at 1.94–2.21 Å, 1 Li at 1.89–2.03 Å, 1 to 2 V at 2.01–2.09 Å
2) P4_322, 77.7 Å³ per formula unit, energy above the lowest 5.8 kcal/mol
   Li: 6 O at 2.07–2.21 Å
   Nb: 4 O at 1.84–1.87 Å
   V: 6 O at 2.10–2.12 Å
   O: 1 Nb at 1.84–1.87 Å, 1 to 2 Li at 2.07–2.21 Å, 1 to 2 V at 2.10–2.12 Å
3) C2, 75.4 Å³ per formula unit, energy above the lowest 0.0 kcal/mol
   Li: 4 O at 1.88–2.00 Å
   Nb: 6 O at 1.92–2.22 Å, 0 to 1 Nb at 2.61 Å, 0 to 2 V at 2.79 Å
   V: 6 O at 1.98–2.12 Å, 0 to 1 V at 2.75 Å, 0 to 2 Nb at 2.79 Å
   O: 1 to 2 Nb at 1.92–2.22 Å, 1 Li at 1.88–2.00 Å, 1 to 2 V at 1.98–2.12 Å